LiBeSb polymorphs (computed, machine-learned potential, ±0.5 kcal/mol)

A) P6_3mc, 49.6 Å³ per formula unit, relative energy 0.9 kcal/mol; a = 4.133 Å, c = 6.701 Å
   Li (0.000, 0.000, 0.655): 3 Be at 2.59 Å, 6 Sb at 2.86–2.97 Å
   Be (0.667, 0.333, 0.506): 4 Sb at 2.51–2.57 Å, 3 Li at 2.59 Å
   Sb (0.667, 0.333, 0.890): 4 Be at 2.51–2.57 Å, 6 Li at 2.86–2.97 Å

B) F-43m, 49.7 Å³ per formula unit, relative energy 0.0 kcal/mol; a = 5.835 Å
   Li (0.000, 0.000, 0.500): 4 Be at 2.53 Å, 6 Sb at 2.92 Å
   Be (0.250, 0.250, 0.250): 4 Sb at 2.53 Å, 4 Li at 2.53 Å
   Sb (0.000, 0.000, 0.000): 4 Be at 2.53 Å, 6 Li at 2.92 Å